# Relaxed crystal structure (computed, ±0.05 eV per atom)

Sc3In
Space group P6_3/mmc (No. 194), 8 atoms in the conventional cell
Cell: a = 6.405 Å, c = 5.152 Å
Sc ×6; neighbours 4 In at 3.16–3.20 Å, 8 Sc at 3.18–3.23 Å
In ×2; neighbours 12 Sc at 3.16–3.20 Å
Volume 91.5 Å³ per formula unit, formation energy -1.33 eV per formula unit